Crystal structures (computed, ±0.05 eV per atom)

### TaVP
Space group Pnma (No. 62), 12 atoms in the conventional cell
Cell: a = 6.391 Å, b = 3.371 Å, c = 7.663 Å
Ta ×4 at 0.5359 0.7500 0.1666
V ×4 at 0.6377 0.7500 0.5584
P ×4 at 0.7614 0.7500 0.8590
Volume 41.3 Å³ per formula unit, formation energy -2.71 eV per formula unit

### Bi2Rh3S2
Space group C2/m (No. 12), 28 atoms in the conventional cell
Cell: a = 11.232 Å, b = 8.307 Å, c = 7.894 Å, β = 132.90 °
Bi ×4 at 0.4909 0.5000 0.2292
Bi ×4 at 0.0048 0.5000 0.2553
Rh ×4 at 0.2500 0.7500 0.0000
Rh ×4 at 0.0000 0.7257 0.0000
Rh ×4 at 0.7665 0.5000 0.2588
S ×8 at 0.2769 0.7263 0.3138
Volume 134.9 Å³ per formula unit, formation energy -2.55 eV per formula unit